Relaxed crystal structures (calculated, from a machine-learned potential, ±5 kJ/mol per atom)

YWN3
Space group Pmc2_1 (No. 26), 10 atoms in the conventional cell
Cell: a = 3.594 Å, b = 5.904 Å, c = 6.010 Å
Y ×2 at 0.5000 0.1558 0.2915
W ×2 at 0.0000 0.6939 0.3188
N ×2 at 0.0000 0.0993 0.5846
N ×2 at 0.0000 0.5838 0.6934
N ×2 at 0.5000 0.7702 0.4163
Volume 63.8 Å³ per formula unit, formation energy −477 kJ/mol

Zn3WN4
Space group Pmn2_1 (No. 31), 16 atoms in the conventional cell
Cell: a = 6.539 Å, b = 5.657 Å, c = 5.307 Å
Zn ×4 at 0.2515 0.8325 0.7293
Zn ×2 at 0.0000 0.3339 0.7284
W ×2 at 0.0000 0.6699 0.2294
N ×4 at 0.7643 0.8255 0.1146
N ×2 at 0.0000 0.3578 0.1144
N ×2 at 0.0000 0.6714 0.5791
Volume 98.2 Å³ per formula unit, formation energy −235 kJ/mol

Relaxed crystal structures (±0.05 eV per atom)

### YN
Space group P6_3/mmc (No. 194), 4 atoms in the conventional cell
Cell: a = 3.391 Å, c = 5.954 Å
Y ×2 at 0.0000 0.0000 0.0000
N ×2 at 0.6667 0.3333 0.7500
Volume 29.6 Å³ per formula unit, formation energy -3.11 eV per formula unit
Same arrangement of atoms: CdN, PdN, AgN, VS

### YN
Space group P-6m2 (No. 187), 2 atoms in the conventional cell
Cell: a = 3.331 Å, c = 3.034 Å
Y ×1 at 0.0000 0.0000 0.0000
N ×1 at 0.3333 0.6667 0.5000
Volume 29.2 Å³ per formula unit, formation energy -2.83 eV per formula unit